## Crystal structure (computed, ±0.03 eV per atom)

### CaAsNO11
Space group P2_1 (No. 4), 28 atoms in the conventional cell
Cell: a = 6.785 Å, b = 7.789 Å, c = 8.127 Å, β = 96.90 °
Ca ×2 at 0.6095 0.5566 0.5089; neighbours 7 O at 2.26–2.56 Å
As ×2 at 0.6524 0.8615 0.1509; neighbours 4 O at 1.78–2.16 Å
N ×2 at 0.6904 0.1886 0.3533; neighbours 2 O at 1.24–1.27 Å
O ×2 at 0.2601 0.9200 0.0915; neighbours 1 O at 1.33 Å
O ×2 at 0.0980 0.6082 0.2837; neighbours 1 O at 1.21 Å
O ×2 at 0.5027 0.6354 0.0963; neighbours 1 O at 1.31 Å, 1 As at 2.05 Å
O ×2 at 0.4095 0.9471 0.2094; neighbours 1 O at 1.33 Å, 1 As at 1.89 Å, 1 Ca at 2.46 Å
O ×2 at 0.0143 0.5901 0.1452; neighbours 1 O at 1.21 Å
O ×2 at 0.4844 0.5270 0.2174; neighbours 1 O at 1.31 Å, 1 Ca at 2.43 Å
O ×2 at 0.6263 0.8449 0.4834; neighbours 1 O at 1.48 Å, 2 Ca at 2.26–2.30 Å
O ×2 at 0.7703 0.1040 0.2453; neighbours 1 N at 1.27 Å, 1 As at 2.16 Å
O ×2 at 0.7415 0.7834 0.3519; neighbours 1 O at 1.48 Å, 1 As at 1.78 Å, 1 Ca at 2.41 Å
O ×2 at 0.8623 0.7102 0.7185; neighbours 1 Ca at 2.56 Å
O ×2 at 0.7858 0.3165 0.4060; neighbours 1 N at 1.24 Å, 1 Ca at 2.42 Å
Volume 213.2 Å³ per formula unit, formation energy -4.19 eV per formula unit

---

## Crystal structures (±5 kJ/mol per atom)

Sr3Co3N5
Space group P-1 (No. 2), 22 atoms in the conventional cell
Cell: a = 5.596 Å, b = 7.472 Å, c = 8.391 Å, α = 110.86 °, β = 104.15 °, γ = 99.30 °
Sr ×2 at 0.7714 0.4249 0.5951; neighbours 5 N at 2.42–2.77 Å
Sr ×2 at 0.6699 0.8529 0.8867; neighbours 8 N at 2.55–3.20 Å
Sr ×2 at 0.6999 0.6826 0.2294; neighbours 6 N at 2.45–3.22 Å
Co ×2 at 0.9008 0.3263 0.9850; neighbours 4 N at 1.84–1.92 Å, 1 Co at 2.55 Å
Co ×2 at 0.6762 0.9763 0.5901; neighbours 4 N at 1.87–1.91 Å, 2 Co at 2.33–2.57 Å
Co ×2 at 0.0834 0.8759 0.6989; neighbours 4 N at 1.86–1.99 Å, 1 Co at 2.57 Å
N ×2 at 0.9423 0.0985 0.8109; neighbours 3 Co at 1.87–1.99 Å, 3 Sr at 2.54–2.77 Å
N ×2 at 0.7307 0.7237 0.5535; neighbours 2 Co at 1.89–1.95 Å, 4 Sr at 2.42–2.74 Å
N ×2 at 0.7531 0.5080 0.9105; neighbours 2 Co at 1.91 Å, 4 Sr at 2.45–2.76 Å
N ×2 at 0.3387 0.9544 0.6065; neighbours 3 Co at 1.88–1.91 Å, 3 Sr at 2.61–3.02 Å
N ×2 at 0.1866 0.7428 0.8427; neighbours 2 Co at 1.84–1.86 Å, 5 Sr at 2.59–3.22 Å
Volume 152.8 Å³ per formula unit, formation energy -321 kJ/mol

---

LaTmS3
Space group Pnma (No. 62), 60 atoms in the conventional cell
Cell: a = 16.367 Å, b = 3.985 Å, c = 21.257 Å
La ×4 at 0.6927 0.7500 0.4208; neighbours 8 S at 2.88–3.06 Å
La ×4 at 0.3411 0.2500 0.2539; neighbours 8 S at 2.90–3.52 Å
La ×4 at 0.3302 0.7500 0.9134; neighbours 8 S at 2.85–3.04 Å
Tm ×4 at 0.4049 0.2500 0.7505; neighbours 6 S at 2.64–2.77 Å
Tm ×4 at 0.9337 0.2500 0.4205; neighbours 7 S at 2.68–2.83 Å
Tm ×4 at 0.4426 0.7500 0.4304; neighbours 6 S at 2.60–2.76 Å
S ×4 at 0.7308 0.7500 0.1784; neighbours 1 Tm at 2.69 Å, 4 La at 2.96–3.05 Å
S ×4 at 0.9494 0.7500 0.1931; neighbours 2 Tm at 2.63–2.68 Å, 2 La at 2.90 Å
S ×4 at 0.7088 0.7500 0.9829; neighbours 1 Tm at 2.68 Å, 4 La at 2.88–3.04 Å
S ×4 at 0.8238 0.7500 0.8148; neighbours 2 Tm at 2.77 Å, 3 La at 3.02–3.07 Å
S ×4 at 0.3413 0.2500 0.4375; neighbours 2 Tm at 2.60 Å, 2 La at 2.85–3.06 Å
S ×4 at 0.5423 0.7500 0.0521; neighbours 3 Tm at 2.73–2.83 Å, 2 La at 2.98 Å
S ×4 at 0.8533 0.7500 0.3518; neighbours 2 Tm at 2.80 Å, 3 La at 3.01 Å
S ×4 at 0.0584 0.2500 0.0579; neighbours 3 Tm at 2.71–2.76 Å, 2 La at 3.00 Å
S ×4 at 0.4649 0.7500 0.8175; neighbours 3 Tm at 2.64–2.75 Å, 2 La at 3.00–3.52 Å
Volume 115.5 Å³ per formula unit, formation energy -1188 kJ/mol

---

Mg5Si9
Space group P1 (No. 1), 28 atoms in the conventional cell
Cell: a = 7.289 Å, b = 7.399 Å, c = 10.552 Å, α = 90.18 °, β = 96.10 °, γ = 116.98 °
Mg ×1 at 0.0193 0.4706 0.2865; neighbours 7 Si at 2.74–3.09 Å, 4 Mg at 2.98–3.11 Å
Mg ×1 at 0.8028 0.0006 0.6676; neighbours 8 Si at 2.74–3.03 Å, 5 Mg at 2.96–3.52 Å
Mg ×1 at 0.3781 0.7691 0.4634; neighbours 5 Si at 2.67–2.81 Å, 3 Mg at 2.98–3.30 Å
Mg ×1 at 0.5888 0.2572 0.6740; neighbours 8 Si at 2.67–3.10 Å, 4 Mg at 2.96–3.21 Å
Mg ×1 at 0.3009 0.3178 0.4452; neighbours 8 Si at 2.74–3.04 Å, 4 Mg at 3.11–3.25 Å
Mg ×1 at 0.7916 0.6279 0.5142; neighbours 6 Si at 2.72–3.03 Å, 3 Mg at 3.07–3.25 Å
Mg ×1 at 0.0007 0.4243 0.8747; neighbours 7 Si at 2.76–3.10 Å, 2 Mg at 3.21–3.44 Å
Mg ×1 at 0.8211 0.6772 0.1050; neighbours 8 Si at 2.76–3.14 Å, 1 Mg at 3.09 Å
Mg ×1 at 0.2004 0.0121 0.8936; neighbours 9 Si at 2.77–3.10 Å, 1 Mg at 3.52 Å
Mg ×1 at 0.6608 0.1255 0.1202; neighbours 8 Si at 2.71–2.93 Å, 1 Mg at 3.06 Å
Si ×1 at 0.7944 0.6559 0.8256; neighbours 3 Si at 2.44–2.52 Å, 5 Mg at 2.76–3.03 Å
Si ×1 at 0.3731 0.4656 0.0149; neighbours 4 Si at 2.38–2.47 Å, 2 Mg at 2.84–2.95 Å
Si ×1 at 0.1530 0.9729 0.6062; neighbours 3 Si at 2.46–2.52 Å, 5 Mg at 2.78–3.01 Å
Si ×1 at 0.7638 0.8953 0.3033; neighbours 3 Si at 2.37–2.39 Å, 3 Mg at 2.82–3.03 Å
Si ×1 at 0.3950 0.8641 0.7201; neighbours 3 Si at 2.39–2.49 Å, 4 Mg at 2.67–2.92 Å
Si ×1 at 0.2834 0.0907 0.2115; neighbours 4 Si at 2.37–2.39 Å, 2 Mg at 2.91–2.94 Å
Si ×1 at 0.4362 0.7908 0.9390; neighbours 4 Si at 2.39–2.47 Å, 3 Mg at 2.85–3.10 Å
Si ×1 at 0.6088 0.3538 0.3037; neighbours 2 Si at 2.38–2.41 Å, 5 Mg at 2.73–3.14 Å
Si ×1 at 0.2071 0.3002 0.7097; neighbours 3 Si at 2.37–2.50 Å, 5 Mg at 2.75–3.00 Å
Si ×1 at 0.0828 0.8875 0.3692; neighbours 3 Si at 2.38–2.52 Å, 4 Mg at 2.75–3.02 Å
Si ×1 at 0.0648 0.2106 0.0990; neighbours 3 Si at 2.37–2.47 Å, 4 Mg at 2.75–3.10 Å
Si ×1 at 0.8126 0.9734 0.9271; neighbours 3 Si at 2.47–2.52 Å, 5 Mg at 2.74–3.06 Å
Si ×1 at 0.9888 0.3869 0.5537; neighbours 2 Si at 2.40–2.46 Å, 5 Mg at 2.76–3.05 Å
Si ×1 at 0.4345 0.6145 0.2349; neighbours 3 Si at 2.39–2.51 Å, 4 Mg at 2.81–3.11 Å
Si ×1 at 0.2448 0.7843 0.1145; neighbours 3 Si at 2.37–2.51 Å, 4 Mg at 2.81–2.96 Å
Si ×1 at 0.5949 0.3484 0.9337; neighbours 2 Si at 2.38–2.44 Å, 5 Mg at 2.71–2.89 Å
Si ×1 at 0.6979 0.1238 0.4257; neighbours 3 Si at 2.37–2.41 Å, 4 Mg at 2.67–3.10 Å
Si ×1 at 0.4998 0.5992 0.6640; neighbours 3 Si at 2.37–2.49 Å, 5 Mg at 2.72–2.88 Å
Volume 251.7 Å³ per formula unit, formation energy 206 kJ/mol